## Crystal structures (computed, ±0.03 eV/atom)

### Li7V2P7O24
Space group P2/c (No. 13), 80 atoms in the conventional cell
Cell: a = 15.404 Å, b = 4.994 Å, c = 11.544 Å, β = 98.98 °
Li ×4; neighbours 4 O at 1.87–2.27 Å
Li ×4; neighbours 4 O at 2.01–2.33 Å
Li ×4; neighbours 4 O at 1.86–2.15 Å
Li ×2; neighbours 4 O at 2.13–2.20 Å
V ×4; neighbours 7 O at 1.97–2.21 Å
P ×2; neighbours 4 O at 1.50–1.57 Å
P ×4; neighbours 4 O at 1.48–1.63 Å
P ×4; neighbours 4 O at 1.51–1.61 Å
P ×4; neighbours 4 O at 1.49–1.63 Å
O ×4; neighbours 1 P at 1.50 Å, 3 Li at 1.93–2.27 Å
O ×4; neighbours 2 P at 1.57–1.63 Å
O ×4; neighbours 1 P at 1.51 Å, 3 Li at 1.87–2.33 Å
O ×4; neighbours 1 P at 1.52 Å, 1 Li at 2.01 Å, 1 V at 2.10 Å
O ×4; neighbours 1 P at 1.51 Å, 1 V at 2.10 Å
O ×4; neighbours 1 P at 1.48 Å, 1 V at 1.97 Å
O ×4; neighbours 1 P at 1.51 Å, 1 Li at 2.04 Å, 1 V at 2.09 Å
O ×4; neighbours 2 P at 1.61–1.63 Å, 1 Li at 2.15 Å
O ×4; neighbours 1 P at 1.52 Å, 1 V at 2.03 Å, 1 Li at 2.07 Å
O ×4; neighbours 1 P at 1.52 Å, 1 Li at 1.92 Å, 1 V at 2.21 Å
O ×4; neighbours 1 P at 1.53 Å, 1 V at 2.12 Å, 1 Li at 2.13 Å
O ×4; neighbours 1 P at 1.49 Å, 2 Li at 1.86–2.20 Å
Volume 438.6 Å³ per formula unit, formation energy -2.564 eV/atom

### LiVPO5
Space group P1 (No. 1), 16 atoms in the conventional cell
Cell: a = 4.922 Å, b = 5.814 Å, c = 7.823 Å, α = 68.32 °, β = 81.20 °, γ = 89.59 °
Li ×1; neighbours 4 O at 1.81–2.02 Å
Li ×1; neighbours 4 O at 1.82–2.02 Å
V ×1; neighbours 6 O at 1.68–2.14 Å, 1 V at 2.62 Å
V ×1; neighbours 6 O at 1.92–2.04 Å, 1 V at 2.62 Å
P ×1; neighbours 4 O at 1.47–1.60 Å
P ×1; neighbours 4 O at 1.46–1.59 Å
O ×1; neighbours 2 V at 1.68–2.00 Å, 1 Li at 2.02 Å
O ×1; neighbours 2 V at 1.72–1.92 Å, 1 Li at 1.98 Å
O ×1; neighbours 1 P at 1.60 Å, 2 V at 2.04–2.09 Å
O ×1; neighbours 1 P at 1.59 Å, 2 V at 2.04–2.14 Å
O ×1; neighbours 1 P at 1.47 Å, 1 Li at 1.82 Å
O ×1; neighbours 1 P at 1.46 Å, 1 Li at 1.81 Å
O ×1; neighbours 1 P at 1.55 Å, 1 Li at 1.96 Å, 1 V at 2.02 Å
O ×1; neighbours 1 P at 1.57 Å, 1 V at 1.95 Å, 1 Li at 2.00 Å
O ×1; neighbours 1 P at 1.57 Å, 1 V at 1.95 Å, 1 Li at 2.01 Å
O ×1; neighbours 1 P at 1.57 Å, 1 V at 1.95 Å, 1 Li at 2.02 Å
Volume 102.7 Å³ per formula unit, formation energy -2.470 eV/atom

### Li9V3P8O29
Space group P1 (No. 1), 98 atoms in the conventional cell
Cell: a = 9.621 Å, b = 9.668 Å, c = 13.572 Å, α = 88.44 °, β = 88.46 °, γ = 60.57 °
Li: neighbours 3 to 5 O at 1.83–2.39 Å
V: neighbours 6 O at 1.91–2.18 Å
P: neighbours 4 O at 1.48–1.60 Å
O: neighbours 1 to 2 P at 1.48–1.60 Å, 0 to 3 Li at 1.83–2.39 Å, 0 to 2 V at 1.91–2.18 Å
Volume 549.5 Å³ per formula unit, formation energy -2.618 eV/atom

### Li4V3P8O29
Space group Cc (No. 9), 176 atoms in the conventional cell
Cell: a = 16.449 Å, b = 9.568 Å, c = 14.290 Å, β = 91.93 °
Li ×4; neighbours 4 O at 1.84–2.03 Å
Li ×4; neighbours 5 O at 1.93–2.47 Å
Li ×4; neighbours 4 O at 1.87–2.24 Å
Li ×4; neighbours 4 O at 1.92–2.19 Å
V ×4; neighbours 6 O at 1.78–1.92 Å
V ×4; neighbours 6 O at 1.76–1.96 Å
V ×4; neighbours 6 O at 1.83–1.99 Å
P ×4; neighbours 4 O at 1.47–1.60 Å
P ×4; neighbours 4 O at 1.46–1.58 Å
P ×4; neighbours 4 O at 1.47–1.61 Å
P ×4; neighbours 4 O at 1.48–1.61 Å
P ×4; neighbours 4 O at 1.48–1.58 Å
P ×4; neighbours 4 O at 1.48–1.62 Å
P ×4; neighbours 4 O at 1.47–1.58 Å
P ×4; neighbours 4 O at 1.48–1.58 Å
O ×4; neighbours 1 P at 1.48 Å, 2 Li at 1.92–2.04 Å
O ×4; neighbours 1 P at 1.53 Å, 1 V at 1.83 Å
O ×4; neighbours 1 P at 1.48 Å, 2 Li at 1.90–2.06 Å
O ×4; neighbours 1 P at 1.56 Å, 1 V at 1.80 Å
O ×4; neighbours 1 P at 1.51 Å, 1 V at 1.93 Å
O ×4; neighbours 1 P at 1.53 Å, 1 Li at 1.99 Å, 1 V at 1.99 Å
O ×4; neighbours 1 P at 1.53 Å, 1 V at 1.86 Å
O ×4; neighbours 1 P at 1.56 Å, 1 V at 1.83 Å
O ×4; neighbours 1 P at 1.47 Å, 1 Li at 1.87 Å
O ×4; neighbours 1 P at 1.51 Å, 1 V at 1.92 Å
O ×4; neighbours 1 P at 1.61 Å, 1 V at 1.76 Å
O ×4; neighbours 2 P at 1.58–1.61 Å
O ×4; neighbours 1 P at 1.46 Å, 1 Li at 1.93 Å
O ×4; neighbours 1 P at 1.55 Å, 1 V at 1.82 Å
O ×4; neighbours 1 P at 1.57 Å, 1 V at 1.83 Å
O ×4; neighbours 1 P at 1.48 Å, 2 Li at 1.89–2.15 Å
O ×4; neighbours 1 P at 1.52 Å, 1 V at 1.96 Å
O ×4; neighbours 1 P at 1.58 Å, 1 V at 1.78 Å
O ×4; neighbours 1 P at 1.52 Å, 1 V at 1.91 Å
O ×4; neighbours 1 P at 1.48 Å, 3 Li at 1.95–2.47 Å
O ×4; neighbours 2 P at 1.58–1.62 Å
O ×4; neighbours 1 P at 1.53 Å, 1 V at 1.96 Å, 1 Li at 2.24 Å
O ×4; neighbours 1 P at 1.55 Å, 1 V at 1.88 Å
O ×4; neighbours 1 P at 1.47 Å, 1 Li at 2.09 Å
O ×4; neighbours 1 P at 1.54 Å, 1 V at 1.92 Å, 1 Li at 2.19 Å
O ×4; neighbours 1 P at 1.53 Å, 1 V at 1.91 Å, 1 Li at 2.03 Å
O ×4; neighbours 2 P at 1.58–1.60 Å
O ×4; neighbours 1 P at 1.47 Å, 1 Li at 1.84 Å
O ×4; neighbours 1 P at 1.55 Å, 1 V at 1.83 Å
Volume 561.9 Å³ per formula unit, formation energy -2.423 eV/atom